## Cs2NaAlF6 polymorphs (calculated, ±1.5 kcal/mol)

1) Fm-3m, 155.7 Å³ per formula unit, relative energy 3.2 kcal/mol; a = 8.539 Å
   Cs (0.250, 0.750, 0.250): 12 F at 3.03 Å
   Na (0.500, 0.000, 0.000): 6 F at 2.44 Å
   Al (0.000, 0.000, 0.000): 6 F at 1.83 Å
   F (0.214, 0.000, 0.000): 1 Al at 1.83 Å, 1 Na at 2.44 Å, 4 Cs at 3.03 Å

2) R-3m, 160.1 Å³ per formula unit, relative energy 0.0 kcal/mol; a = 6.122 Å, c = 29.591 Å
   Cs (0.333, 0.667, 0.447): 12 F at 3.10–3.30 Å
   Cs (0.000, 0.000, 0.372): 12 F at 3.05–3.13 Å
   Na (0.667, 0.333, 0.431): 6 F at 2.27–2.33 Å
   Al (0.333, 0.667, 0.667): 6 F at 1.81 Å
   Al (0.000, 0.000, 0.500): 6 F at 1.82 Å
   F (0.141, 0.283, 0.535): 1 Al at 1.82 Å, 1 Na at 2.27 Å, 4 Cs at 3.12–3.30 Å
   F (0.529, 0.059, 0.370): 1 Al at 1.81 Å, 1 Na at 2.33 Å, 4 Cs at 3.05–3.10 Å

* * *

## CsMg14Al polymorphs (±7 meV/atom)

A) Amm2, 397.8 Å³ per formula unit, relative energy 0 meV/atom
   Cs: 14 Mg at 3.15–4.32 Å, 2 Al at 3.45 Å
   Mg: 5 to 12 Mg at 2.92–3.44 Å, 0 to 1 Al at 2.86–3.20 Å, 0 to 2 Cs at 3.15–4.32 Å
   Al: 4 Mg at 2.86–3.20 Å, 2 Cs at 3.45 Å

B) P-6m2, 395.7 Å³ per formula unit, relative energy 8 meV/atom
   Cs: 18 Mg at 3.26–4.57 Å
   Mg: 10 to 12 Mg at 3.08–3.48 Å, 0 to 2 Al at 3.08–3.26 Å, 0 to 3 Cs at 3.26–4.57 Å
   Al: 12 Mg at 3.08–3.26 Å